Solid-state reactions, energies at 0 K (calculated, machine-learned potential)

Sc2S3 + La2O3 = Sc2O3 + La2S3   -63 ± 5 kcal/mol
2 CdS + ZrI4 = 2 CdI2 + ZrS2   -26 ± 5 kcal/mol


3 ZnCl2 + Y2Se3 ⟶ 3 ZnSe + 2 YCl3
Formation energies (kcal/mol): ZnCl2 -100.4; Y2Se3 -253.3; ZnSe -42.6; YCl3 -243.3.
ΔE = 3×(-42.6) + 2×(-243.3) − 3×(-100.4) − 1×(-253.3) ≈ -60 ± 10 kcal/mol

3 K2Se + 2 GdCl3 ⟶ 6 KCl + Gd2Se3
Formation energies (kcal/mol): K2Se -88.6; GdCl3 -242.8; KCl -104.4; Gd2Se3 -249.6.
ΔE = 6×(-104.4) + 1×(-249.6) − 3×(-88.6) − 2×(-242.8) ≈ -125 ± 12 kcal/mol


3 SrF2 + 2 NdBr3 → 3 SrBr2 + 2 NdF3   -36 ± 3 kcal/mol
3 Rb2Se + 2 ScF3 → 6 RbF + Sc2Se3   23 ± 12 kcal/mol
2 Sc2S3 + 3 HfBr4 → 4 ScBr3 + 3 HfS2   -30 ± 13 kcal/mol
2 KF + BeSe → K2Se + BeF2   -16 ± 4 kcal/mol
2 ZnCl2 + HfSe2 → 2 ZnSe + HfCl4   -18 ± 6 kcal/mol
2 K3N + 3 CaBr2 → 6 KBr + Ca3N2   -259 ± 13 kcal/mol